Crystal structure (calculated, machine-learned potential, ±0.03 eV/atom)

### BaLaCrNbO6
Space group P3 (No. 143), 10 atoms in the conventional cell
Cell: a = 5.927 Å, c = 5.116 Å
Ba ×1 at 0.6667 0.3333 0.0400; neighbours 6 O at 2.67 Å
La ×1 at 0.3333 0.6667 0.5550; neighbours 6 O at 2.41–2.44 Å
Nb ×1 at 0.0000 0.0000 0.5426; neighbours 6 O at 2.00–2.03 Å, 2 Cr at 2.48–2.64 Å
Cr ×1 at 0.0000 0.0000 0.0579; neighbours 6 O at 2.05–2.07 Å, 2 Nb at 2.48–2.64 Å
O ×3 at 0.7171 0.9725 0.3070; neighbours 1 Nb at 2.00 Å, 1 Cr at 2.05 Å, 1 La at 2.44 Å, 1 Ba at 2.68 Å
O ×3 at 0.2453 0.9648 0.7946; neighbours 1 Nb at 2.03 Å, 1 Cr at 2.07 Å, 1 La at 2.41 Å, 1 Ba at 2.67 Å
Volume 155.7 Å³ per formula unit, formation energy -2.960 eV/atom

---

Crystal structure (±3 kJ/mol per atom)

BaLaCrTiO6
Space group F-43m (No. 216), 40 atoms in the conventional cell
Cell: a = 7.833 Å
Ba ×4 at 0.7500 0.2500 0.7500
La ×4 at 0.7500 0.2500 0.2500
Ti ×4 at 0.5000 0.5000 0.5000
Cr ×4 at 0.0000 0.0000 0.0000
O ×24 at 0.5000 0.2516 0.5000
Volume 120.2 Å³ per formula unit, formation energy -3156 kJ/mol